Polymorphs of SrMgCrO3 (calculated, ±4 kJ/mol)

1) I4mm, 79.0 Å³ per formula unit, relative energy 49.9 kJ/mol; a = 3.852 Å, c = 10.653 Å
   Sr (0.000, 0.000, 0.362): 8 O at 2.75–2.89 Å
   Mg (0.500, 0.500, 0.145): 5 O at 1.93–2.11 Å
   Cr (0.500, 0.500, 0.541): 5 O at 1.94–2.29 Å
   O (0.000, 0.500, 0.564): 2 Cr at 1.94 Å, 2 Mg at 2.11 Å, 2 Sr at 2.89 Å
   O (0.500, 0.500, 0.326): 1 Mg at 1.93 Å, 1 Cr at 2.29 Å, 4 Sr at 2.75 Å
2) Cm, 73.4 Å³ per formula unit, relative energy 0.0 kJ/mol; a = 11.360 Å, b = 4.065 Å, c = 3.316 Å, β = 106.4 °
   Sr (0.873, 0.500, 0.366): 8 O at 2.57–2.79 Å
   Mg (0.687, 0.000, 0.687): 5 O at 2.01–2.07 Å
   Cr (0.056, 0.000, 0.085): 5 O at 2.02–2.30 Å
   O (0.872, 0.000, 0.846): 1 Mg at 2.01 Å, 1 Cr at 2.02 Å, 4 Sr at 2.58–2.66 Å
   O (0.074, 0.500, 0.081): 2 Cr at 2.04 Å, 2 Mg at 2.06–2.07 Å, 2 Sr at 2.71–2.79 Å
   O (0.688, 0.500, 0.668): 2 Mg at 2.03 Å, 2 Cr at 2.08–2.30 Å, 2 Sr at 2.57–2.65 Å

---

Polymorphs of Sr3Cr2O8 (±2 kcal/mol)

a) C2, 177.9 Å³ per formula unit, relative energy 0.3 kcal/mol; a = 9.598 Å, b = 5.526 Å, c = 7.424 Å, β = 115.4 °
   Sr: 10 O at 2.43–3.24 Å
   Cr: 4 O at 1.68–1.71 Å
   O: 1 Cr at 1.68–1.71 Å, 3 to 4 Sr at 2.43–3.24 Å

b) P-1, 178.9 Å³ per formula unit, relative energy 0.0 kcal/mol; a = 5.545 Å, b = 7.400 Å, c = 9.300 Å, α = 69.6 °, β = 89.8 °, γ = 89.6 °
   Sr: 9 to 10 O at 2.40–3.33 Å
   Cr: 4 O at 1.68–1.72 Å
   O: 1 Cr at 1.68–1.72 Å, 2 to 4 Sr at 2.40–3.33 Å

---

Crystal structures (±0.03 eV/atom)

SrCr10O15
Space group Cmc2_1 (No. 36), 104 atoms in the conventional cell
Cell: a = 11.408 Å, b = 10.120 Å, c = 9.227 Å
Sr ×4 at 0.5000 0.2494 0.5009
Cr ×4 at 0.5000 0.9349 0.3613
Cr ×4 at 0.5000 0.4346 0.1329
Cr ×8 at 0.8737 0.3300 0.6424
Cr ×8 at 0.6271 0.3362 0.8575
Cr ×8 at 0.7531 0.0870 0.8817
Cr ×8 at 0.7450 0.0839 0.6182
O ×4 at 0.5000 0.7351 0.5086
O ×8 at 0.7556 0.2475 0.4983
O ×4 at 0.5000 0.1164 0.2634
O ×4 at 0.5000 0.6014 0.2351
O ×8 at 0.2482 0.4278 0.7510
O ×8 at 0.3703 0.1644 0.7535
O ×8 at 0.1280 0.1565 0.7437
O ×8 at 0.6278 0.5094 0.4948
O ×8 at 0.3720 0.0154 0.0078
Volume 266.3 Å³ per formula unit, formation energy -2.329 eV/atom

Sr2CrTaO6
Space group Fm-3m (No. 225), 40 atoms in the conventional cell
Cell: a = 7.860 Å
Sr ×8 at 0.2500 0.2500 0.2500
Ta ×4 at 0.0000 0.0000 0.0000
Cr ×4 at 0.5000 0.0000 0.0000
O ×24 at 0.0000 0.0000 0.2502
Volume 121.4 Å³ per formula unit, formation energy -3.179 eV/atom

Sr2CrTaO6
Space group P-1 (No. 2), 10 atoms in the conventional cell
Cell: a = 5.548 Å, b = 5.548 Å, c = 5.550 Å, α = 89.86 °, β = 60.01 °, γ = 60.07 °
Sr ×2 at 0.5009 0.2486 0.7492
Ta ×1 at 0.0000 0.5000 0.5000
Cr ×1 at 0.0000 0.0000 0.0000
O ×2 at 0.5000 0.7653 0.7299
O ×2 at 0.0345 0.7120 0.2121
O ×2 at 0.0040 0.2269 0.2691
Volume 121.1 Å³ per formula unit, formation energy -3.181 eV/atom

TlSr2YCr2O7
Space group P4/mmm (No. 123), 13 atoms in the conventional cell
Cell: a = 3.811 Å, c = 12.497 Å
Sr ×2 at 0.0000 0.0000 0.8046
Y ×1 at 0.0000 0.0000 0.5000
Tl ×1 at 0.5000 0.5000 0.0000
Cr ×2 at 0.5000 0.5000 0.6432
O ×4 at 0.0000 0.5000 0.6134
O ×2 at 0.5000 0.5000 0.7934
O ×1 at 0.0000 0.0000 0.0000
Volume 181.5 Å³ per formula unit, formation energy -2.558 eV/atom

---

Crystal structure (±0.03 eV per atom)

### Sr3Cr2S2O5
Space group Cm (No. 8), 24 atoms in the conventional cell
Cell: a = 22.340 Å, b = 3.939 Å, c = 3.996 Å, β = 100.19 °
Sr ×2; neighbours 12 O at 2.66–2.91 Å
Sr ×2; neighbours 4 O at 2.66 Å, 5 S at 2.87–3.14 Å
Sr ×2; neighbours 4 O at 2.66–2.73 Å, 5 S at 2.84–3.09 Å
Cr ×2; neighbours 5 O at 1.92–2.01 Å, 1 S at 2.37 Å
Cr ×2; neighbours 5 O at 1.76–2.24 Å, 1 S at 2.40 Å
S ×2; neighbours 1 Cr at 2.37 Å, 5 Sr at 2.87–3.09 Å
S ×2; neighbours 1 Cr at 2.40 Å, 5 Sr at 2.84–3.14 Å
O ×2; neighbours 2 Cr at 1.97 Å, 4 Sr at 2.66–2.77 Å
O ×2; neighbours 2 Cr at 1.99–2.01 Å, 4 Sr at 2.67 Å
O ×2; neighbours 2 Cr at 1.97 Å, 4 Sr at 2.66–2.75 Å
O ×2; neighbours 2 Cr at 1.76–2.24 Å, 4 Sr at 2.66–2.74 Å
O ×2; neighbours 2 Cr at 1.81–1.92 Å, 4 Sr at 2.71–2.91 Å
Volume 173.0 Å³ per formula unit, formation energy -28.44 eV per formula unit

---

Crystal structure (±0.03 eV/atom)

SrCrO3
Space group Ama2 (No. 40), 60 atoms in the conventional cell
Cell: a = 13.353 Å, b = 9.419 Å, c = 5.432 Å
Sr ×8 at 0.5952 0.1671 0.5002; neighbours 12 O at 2.64–2.87 Å
Sr ×4 at 0.7500 0.4999 0.5050; neighbours 12 O at 2.69–2.78 Å
Cr ×8 at 0.3450 0.1675 0.5060; neighbours 6 O at 1.82–1.94 Å, 1 Cr at 2.54 Å
Cr ×4 at 0.5000 0.5000 0.5042; neighbours 6 O at 1.84–1.93 Å
O ×8 at 0.0818 0.0794 0.2406; neighbours 2 Cr at 1.84–1.93 Å, 4 Sr at 2.69–2.87 Å
O ×4 at 0.2500 0.2425 0.2725; neighbours 2 Cr at 1.93 Å, 4 Sr at 2.68–2.74 Å
O ×8 at 0.0801 0.3292 0.4952; neighbours 2 Cr at 1.82–1.93 Å, 4 Sr at 2.70–2.79 Å
O ×4 at 0.2500 0.0134 0.5005; neighbours 2 Cr at 1.93 Å, 4 Sr at 2.68–2.74 Å
O ×4 at 0.2500 0.2454 0.7394; neighbours 2 Cr at 1.94 Å, 4 Sr at 2.64–2.72 Å
O ×8 at 0.0821 0.0792 0.7473; neighbours 2 Cr at 1.83–1.92 Å, 4 Sr at 2.69–2.84 Å
Volume 56.9 Å³ per formula unit, formation energy −2.630 eV/atom

---

Polymorphs of SrCrO3 (±0.8 kcal/mol)

a) Pm-3m, 54.9 Å³ per formula unit, energy above the lowest 0.0 kcal/mol
   Sr: 12 O at 2.69 Å
   Cr: 6 O at 1.90 Å
   O: 2 Cr at 1.90 Å, 4 Sr at 2.69 Å

b) Ama2, 58.0 Å³ per formula unit, energy above the lowest 2.4 kcal/mol
   Sr: 12 O at 2.68–2.83 Å
   Cr: 6 O at 1.84–1.93 Å, 1 Cr at 2.48 Å
   O: 2 Cr at 1.84–1.93 Å, 4 Sr at 2.68–2.83 Å

c) P1, 57.6 Å³ per formula unit, energy above the lowest 1.5 kcal/mol
   Sr: 12 O at 2.57–2.99 Å
   Cr: 6 O at 1.81–1.96 Å, 0 to 1 Cr at 2.48–2.52 Å
   O: 2 Cr at 1.81–1.96 Å, 4 Sr at 2.57–2.99 Å

d) Ama2, 57.6 Å³ per formula unit, energy above the lowest 1.5 kcal/mol
   Sr: 12 O at 2.57–2.99 Å
   Cr: 6 O at 1.82–1.95 Å, 0 to 1 Cr at 2.48–2.52 Å
   O: 2 Cr at 1.82–1.95 Å, 4 Sr at 2.57–2.99 Å

---

Crystal structure (±0.03 eV/atom)

### SrCa7Mn7CrO24
Space group P1 (No. 1), 40 atoms in the conventional cell
Cell: a = 7.442 Å, b = 7.448 Å, c = 7.479 Å, α = 90.29 °, β = 90.03 °, γ = 90.03 °
Sr ×1 at 0.2510 0.7360 0.7598; neighbours 12 O at 2.40–3.08 Å
Ca ×1 at 0.7506 0.7715 0.7327; neighbours 12 O at 2.33–3.14 Å
Ca ×1 at 0.2491 0.7348 0.2719; neighbours 11 O at 2.31–3.13 Å
Ca ×1 at 0.7491 0.7656 0.2337; neighbours 12 O at 2.31–3.03 Å
Ca ×1 at 0.2505 0.2355 0.7701; neighbours 12 O at 2.33–3.14 Å
Ca ×1 at 0.7506 0.2633 0.7271; neighbours 11 O at 2.32–3.13 Å
Ca ×1 at 0.2492 0.2284 0.2651; neighbours 12 O at 2.34–3.14 Å
Ca ×1 at 0.7493 0.2727 0.2358; neighbours 12 O at 2.33–3.15 Å
Mn ×1 at 0.5015 0.0017 0.0019; neighbours 6 O at 1.89–1.91 Å
Mn ×1 at 0.9989 0.0012 0.4985; neighbours 6 O at 1.88–1.91 Å
Mn ×1 at 0.5010 0.0012 0.4981; neighbours 6 O at 1.88–1.93 Å
Mn ×1 at 0.9988 0.4992 0.0007; neighbours 6 O at 1.89–1.92 Å
Mn ×1 at 0.5013 0.4996 0.0004; neighbours 6 O at 1.89–1.92 Å
Mn ×1 at 0.9986 0.4988 0.4988; neighbours 6 O at 1.89–1.92 Å
Mn ×1 at 0.5013 0.4987 0.4986; neighbours 6 O at 1.89–1.92 Å
Cr ×1 at 0.9990 0.0009 0.0021; neighbours 6 O at 1.88–1.94 Å
O ×1 at 0.2488 0.9817 0.9701; neighbours 1 Cr at 1.88 Å, 1 Mn at 1.90 Å, 1 Sr at 2.41 Å, 3 Ca at 2.42–2.92 Å
O ×1 at 0.7504 0.0279 0.0414; neighbours 1 Cr at 1.88 Å, 1 Mn at 1.89 Å, 4 Ca at 2.33–2.99 Å
O ×1 at 0.2507 0.0361 0.5298; neighbours 2 Mn at 1.90 Å, 3 Ca at 2.33–2.95 Å, 1 Sr at 2.83 Å
O ×1 at 0.7494 0.9659 0.4708; neighbours 2 Mn at 1.88 Å, 4 Ca at 2.31–2.92 Å
O ×1 at 0.2500 0.5364 0.0332; neighbours 2 Mn at 1.90 Å, 3 Ca at 2.31–2.97 Å, 1 Sr at 2.53 Å
O ×1 at 0.7502 0.4571 0.9704; neighbours 2 Mn at 1.89 Å, 4 Ca at 2.32–3.02 Å
O ×1 at 0.2501 0.4748 0.4595; neighbours 2 Mn at 1.90 Å, 3 Ca at 2.34–2.94 Å, 1 Sr at 2.96 Å
O ×1 at 0.7500 0.5234 0.5417; neighbours 2 Mn at 1.89 Å, 4 Ca at 2.33–2.95 Å
O ×1 at 0.9642 0.7513 0.9652; neighbours 1 Cr at 1.90 Å, 1 Mn at 1.91 Å, 3 Ca at 2.36–3.13 Å, 1 Sr at 2.63 Å
O ×1 at 0.5397 0.7501 0.9653; neighbours 2 Mn at 1.91 Å, 2 Ca at 2.35–2.54 Å, 1 Sr at 2.64 Å
O ×1 at 0.0240 0.7491 0.5313; neighbours 2 Mn at 1.89–1.90 Å, 1 Sr at 2.40 Å, 3 Ca at 2.54–3.03 Å
O ×1 at 0.4758 0.7496 0.5291; neighbours 2 Mn at 1.89 Å, 1 Sr at 2.41 Å, 3 Ca at 2.55–3.01 Å
O ×1 at 0.0312 0.2504 0.0392; neighbours 1 Mn at 1.89 Å, 1 Cr at 1.89 Å, 4 Ca at 2.35–3.13 Å
O ×1 at 0.4653 0.2503 0.0393; neighbours 2 Mn at 1.89 Å, 3 Ca at 2.34–2.58 Å
O ×1 at 0.9672 0.2498 0.4585; neighbours 2 Mn at 1.89 Å, 4 Ca at 2.33–3.14 Å
O ×1 at 0.5332 0.2492 0.4602; neighbours 2 Mn at 1.89 Å, 4 Ca at 2.33–3.13 Å
O ×1 at 0.9668 0.0367 0.7476; neighbours 1 Mn at 1.90 Å, 1 Cr at 1.94 Å, 3 Ca at 2.34–2.58 Å, 1 Sr at 3.08 Å
O ×1 at 0.5340 0.0359 0.7512; neighbours 2 Mn at 1.91–1.93 Å, 3 Ca at 2.35–2.59 Å, 1 Sr at 3.07 Å
O ×1 at 0.0346 0.9617 0.2532; neighbours 1 Mn at 1.88 Å, 1 Cr at 1.92 Å, 4 Ca at 2.33–3.15 Å
O ×1 at 0.4643 0.9622 0.2498; neighbours 2 Mn at 1.90 Å, 4 Ca at 2.34–3.14 Å
O ×1 at 0.0332 0.4590 0.7496; neighbours 2 Mn at 1.92 Å, 3 Ca at 2.33–3.14 Å, 1 Sr at 2.62 Å
O ×1 at 0.4670 0.4596 0.7493; neighbours 2 Mn at 1.92 Å, 3 Ca at 2.33–3.14 Å, 1 Sr at 2.61 Å
O ×1 at 0.9615 0.5371 0.2495; neighbours 2 Mn at 1.90 Å, 4 Ca at 2.33–3.14 Å
O ×1 at 0.5387 0.5356 0.2496; neighbours 2 Mn at 1.90 Å, 4 Ca at 2.32–3.14 Å
Volume 414.5 Å³ per formula unit, formation energy -2.543 eV/atom

---

Polymorphs of SrCa7Mn7CrO23 (±30 kJ/mol)

A) P1, 425.0 Å³ per formula unit, relative energy 0.0 kJ/mol; a = 7.491 Å, b = 7.530 Å, c = 7.534 Å, α = 90.1 °, β = 90.1 °, γ = 90.2 °
   Sr: 11 O at 2.42–3.04 Å
   Ca: 10 to 12 O at 2.28–3.15 Å
   Mn: 5 to 6 O at 1.85–2.32 Å
   Cr: 5 O at 1.71–2.09 Å
   O: 0 to 1 Cr at 1.71–2.09 Å, 1 to 2 Mn at 1.85–2.32 Å, 2 to 4 Ca at 2.28–3.15 Å, 0 to 1 Sr at 2.42–3.04 Å
B) P1, 424.8 Å³ per formula unit, relative energy 19.0 kJ/mol; a = 10.601 Å, b = 10.626 Å, c = 15.083 Å, α = 90.1 °, β = 90.0 °, γ = 90.1 °
   Sr: 8 to 12 O at 2.34–3.24 Å
   Ca: 8 to 12 O at 2.24–3.14 Å
   Mn: 4 to 6 O at 1.79–2.57 Å
   Cr: 4 to 6 O at 1.67–2.31 Å
   O: 0 to 2 Mn at 1.79–2.57 Å, 0 to 4 Ca at 2.24–3.14 Å, 0 to 3 Sr at 2.34–3.24 Å, 0 to 2 Cr at 1.67–2.31 Å

---

Polymorphs of SrCa7Mn7CrO21 (±6 kcal/mol)

A) P1, 440.5 Å³ per formula unit, energy above the lowest 10.7 kcal/mol; a = 10.787 Å, b = 10.800 Å, c = 15.126 Å, α = 90.1 °, β = 90.3 °, γ = 91.1 °
   Sr: 8 to 10 O at 2.34–3.31 Å
   Ca: 7 to 11 O at 2.25–3.14 Å
   Mn: 4 to 6 O at 1.81–2.38 Å
   Cr: 4 to 6 O at 1.70–2.11 Å
   O: 0 to 2 Mn at 1.81–2.38 Å, 0 to 4 Ca at 2.25–3.14 Å, 0 to 2 Sr at 2.34–3.31 Å, 0 to 2 Cr at 1.70–2.11 Å

B) P1, 438.0 Å³ per formula unit, energy above the lowest 0.0 kcal/mol; a = 7.582 Å, b = 7.595 Å, c = 7.607 Å, α = 89.7 °, β = 90.0 °, γ = 89.8 °
   Sr: 10 O at 2.49–3.23 Å
   Ca: 8 to 10 O at 2.27–3.15 Å
   Mn: 5 to 6 O at 1.87–2.40 Å
   Cr: 4 O at 1.73–1.75 Å
   O: 0 to 1 Cr at 1.73–1.75 Å, 1 to 2 Mn at 1.87–2.40 Å, 1 to 4 Ca at 2.27–3.15 Å, 0 to 1 Sr at 2.49–3.23 Å

---

Polymorphs of Ba2SrCrO6 (±6 kJ/mol)

1) P-1, 149.5 Å³ per formula unit, energy above the lowest 0.0 kJ/mol
   Ba: 12 O at 2.63–3.52 Å
   Sr: 6 O at 2.32–2.42 Å
   Cr: 6 O at 1.73–2.22 Å
   O: 1 Cr at 1.73–2.22 Å, 1 Sr at 2.32–2.42 Å, 4 Ba at 2.63–3.52 Å

2) Fm-3m, 147.1 Å³ per formula unit, energy above the lowest 15.0 kJ/mol
   Ba: 12 O at 2.97 Å
   Sr: 6 O at 2.36 Å
   Cr: 6 O at 1.83 Å
   O: 1 Cr at 1.83 Å, 1 Sr at 2.36 Å, 4 Ba at 2.97 Å